## Relaxed crystal structures (calculated, ±0.7 kcal/mol per atom)

Zn2TaSbO6
Space group P2_1 (No. 4), 20 atoms in the conventional cell
Cell: a = 5.187 Å, b = 9.250 Å, c = 5.238 Å, β = 94.58 °
Ta ×2 at 0.4731 0.4624 0.5437; neighbours 5 O at 1.84–2.23 Å
Zn ×2 at 0.5181 0.7203 0.9827; neighbours 4 O at 1.93–2.16 Å
Zn ×2 at 0.0318 0.7383 0.4632; neighbours 5 O at 2.01–2.32 Å
Sb ×2 at 0.0569 0.5140 0.0156; neighbours 3 O at 1.94–2.08 Å
O ×2 at 0.5164 0.4152 0.8944; neighbours 1 Ta at 1.88 Å, 1 Zn at 1.93 Å
O ×2 at 0.7576 0.1263 0.2611; neighbours 2 Zn at 2.02 Å, 1 Sb at 2.08 Å, 1 Ta at 2.23 Å
O ×2 at 0.8173 0.4413 0.4854; neighbours 1 Ta at 1.85 Å, 1 Zn at 2.04 Å
O ×2 at 0.1302 0.1845 0.8861; neighbours 2 Zn at 1.93–2.01 Å, 1 Sb at 1.94 Å
O ×2 at 0.6700 0.0985 0.7331; neighbours 1 Sb at 2.01 Å, 1 Ta at 2.02 Å, 2 Zn at 2.16–2.32 Å
O ×2 at 0.6856 0.7993 0.5953; neighbours 1 Ta at 1.84 Å, 1 Zn at 2.05 Å
Volume 125.3 Å³ per formula unit, formation energy -477 kcal/mol

TbSbO4
Space group P2_1/c (No. 14), 24 atoms in the conventional cell
Cell: a = 7.547 Å, b = 5.356 Å, c = 7.477 Å, β = 99.05 °
Tb ×4 at 0.1469 0.2743 0.3934; neighbours 8 O at 2.23–2.84 Å
Sb ×4 at 0.6629 0.2306 0.8054; neighbours 6 O at 1.93–2.01 Å
O ×4 at 0.4348 0.0927 0.3056; neighbours 2 Sb at 1.96–2.01 Å, 1 Tb at 2.56 Å
O ×4 at 0.3323 0.6259 0.4407; neighbours 2 Sb at 1.97–2.00 Å, 1 Tb at 2.34 Å
O ×4 at 0.8839 0.0215 0.8269; neighbours 1 Sb at 1.99 Å, 3 Tb at 2.25–2.52 Å
O ×4 at 0.1749 0.4951 0.1232; neighbours 1 Sb at 1.93 Å, 3 Tb at 2.23–2.84 Å
Volume 74.6 Å³ per formula unit, formation energy -373 kcal/mol

Tb3SbO7
Space group Cmcm (No. 63), 44 atoms in the conventional cell
Cell: a = 10.543 Å, b = 7.330 Å, c = 7.460 Å
Tb ×8 at 0.7292 0.2871 0.2500; neighbours 7 O at 2.21–2.59 Å
Tb ×4 at 0.5000 0.0000 0.0000; neighbours 8 O at 2.33–2.65 Å
Sb ×4 at 0.5000 0.5000 0.5000; neighbours 6 O at 1.96 Å
O ×8 at 0.8678 0.4808 0.7500; neighbours 4 Tb at 2.21–2.33 Å
O ×16 at 0.6284 0.3095 0.5340; neighbours 1 Sb at 1.96 Å, 3 Tb at 2.31–2.65 Å
O ×4 at 0.5000 0.5852 0.7500; neighbours 2 Sb at 1.97 Å, 2 Tb at 2.59 Å
Volume 144.1 Å³ per formula unit, formation energy -830 kcal/mol

Tb2SbO2
Space group I4/mmm (No. 139), 10 atoms in the conventional cell
Cell: a = 3.837 Å, c = 13.046 Å
Tb ×4 at 0.5000 0.5000 0.8377; neighbours 4 O at 2.23 Å, 4 Sb at 3.44 Å
Sb ×2 at 0.5000 0.5000 0.5000; neighbours 8 Tb at 3.44 Å
O ×4 at 0.5000 0.0000 0.7500; neighbours 4 Tb at 2.23 Å
Volume 96.0 Å³ per formula unit, formation energy -343 kcal/mol

Tb3Sb5O12
Space group I-43m (No. 217), 80 atoms in the conventional cell
Cell: a = 10.763 Å
Tb ×12 at 0.0000 0.5000 0.2500; neighbours 8 O at 2.25–2.59 Å
Sb ×8 at 0.7427 0.2573 0.2573; neighbours 3 O at 2.00 Å
Sb ×12 at 0.0000 0.0000 0.7196; neighbours 4 O at 1.95–2.21 Å
O ×24 at 0.0995 0.6056 0.9005; neighbours 1 Sb at 1.95 Å, 2 Tb at 2.25 Å
O ×24 at 0.8609 0.3382 0.1391; neighbours 2 Sb at 2.00–2.21 Å, 2 Tb at 2.59 Å
Volume 311.7 Å³ per formula unit, formation energy -1139 kcal/mol

TbSbO4
Space group P-1 (No. 2), 24 atoms in the conventional cell
Cell: a = 5.359 Å, b = 7.477 Å, c = 7.550 Å, α = 80.86 °, β = 88.87 °, γ = 89.83 °
Tb ×2 at 0.7316 0.6080 0.1400; neighbours 8 O at 2.25–2.70 Å
Tb ×2 at 0.7811 0.1051 0.1544; neighbours 8 O at 2.21–3.00 Å
Sb ×2 at 0.7650 0.1958 0.6631; neighbours 6 O at 1.93–2.01 Å
Sb ×2 at 0.2734 0.3059 0.3370; neighbours 6 O at 1.94–2.01 Å
O ×2 at 0.9104 0.6937 0.4357; neighbours 2 Sb at 1.96–2.01 Å, 1 Tb at 2.62 Å
O ×2 at 0.3790 0.5588 0.3310; neighbours 2 Sb at 1.97–2.00 Å, 1 Tb at 2.35 Å
O ×2 at 0.1319 0.0593 0.3331; neighbours 2 Sb at 1.98–2.00 Å, 1 Tb at 2.33 Å
O ×2 at 0.5953 0.1961 0.4344; neighbours 2 Sb at 1.97–2.01 Å, 1 Tb at 2.51 Å
O ×2 at 0.9685 0.1730 0.8834; neighbours 1 Sb at 1.99 Å, 3 Tb at 2.25–2.52 Å
O ×2 at 0.4875 0.3260 0.1152; neighbours 1 Sb at 2.00 Å, 3 Tb at 2.26–2.52 Å
O ×2 at 0.5173 0.8755 0.1799; neighbours 1 Sb at 1.93 Å, 3 Tb at 2.21–3.00 Å
O ×2 at 0.0060 0.3776 0.1709; neighbours 1 Sb at 1.94 Å, 3 Tb at 2.25–2.70 Å
Volume 74.7 Å³ per formula unit, formation energy -373 kcal/mol